Relaxed crystal structures (computed, ±3 kJ/mol per atom)

### PbO2
Space group Pbcn (No. 60), 12 atoms in the conventional cell
Cell: a = 4.999 Å, b = 5.903 Å, c = 5.392 Å
Pb ×4 at 0.0000 0.1831 0.2500; neighbours 6 O at 2.11–2.23 Å
O ×8 at 0.7667 0.0939 0.9299; neighbours 3 Pb at 2.11–2.23 Å
Volume 39.8 Å³ per formula unit, formation energy -272 kJ/mol

---

### PbO
Space group P1 (No. 1), 4 atoms in the conventional cell
Cell: a = 3.449 Å, b = 3.465 Å, c = 6.794 Å, α = 97.76 °, β = 103.46 °, γ = 101.63 °
Pb ×1 at 0.2715 0.0333 0.2991; neighbours 4 O at 2.24–2.52 Å
Pb ×1 at 0.7666 0.0298 0.7991; neighbours 4 O at 2.24–2.51 Å
O ×1 at 0.2268 0.7152 0.9509; neighbours 4 Pb at 2.24–2.51 Å
O ×1 at 0.7352 0.7217 0.4510; neighbours 4 Pb at 2.24–2.52 Å
Volume 38.0 Å³ per formula unit, formation energy -169 kJ/mol